Crystal structure (calculated, ±1.5 kcal/mol per atom)

### NpFe2Si2
Space group I4/mmm (No. 139), 10 atoms in the conventional cell
Cell: a = 3.953 Å, c = 9.468 Å
Np ×2 at 0.5000 0.5000 0.5000; neighbours 10 Si at 3.05–3.50 Å, 8 Fe at 3.08 Å, 4 Np at 3.95 Å
Fe ×4 at 0.0000 0.5000 0.2500; neighbours 4 Si at 2.28 Å, 4 Fe at 2.80 Å, 4 Np at 3.08 Å
Si ×4 at 0.0000 0.0000 0.3701; neighbours 4 Fe at 2.28 Å, 1 Si at 2.46 Å, 5 Np at 3.05–3.50 Å
Volume 74.0 Å³ per formula unit, formation energy -59 kcal/mol